# NaXAP2SO12 (Cc), formation energy in kJ/mol (calculated, machine-learned potential, ±3 kJ/mol per atom)

A \ X  Al     Ga     In
Ti     −4547  −4220  −4126
Zr     −4697  −4390  −4340
Hf     −4730  −4422  −4368

* * *

# Median bond lengths in relaxed crystals

{"bond": "Na–S", "neighbours": "4", "average length, median (Å)": "2.80", "average length, middle 80% (Å)": "2.70–2.85", "crystals": "28", "example": "Na2In2GeS6"}
{"bond": "Na–S", "neighbours": "5", "average length, median (Å)": "2.89", "average length, middle 80% (Å)": "2.82–2.94", "crystals": "24", "example": "Na3AlS3"}
{"bond": "Na–S", "neighbours": "6", "average length, median (Å)": "2.90", "average length, middle 80% (Å)": "2.81–3.01", "crystals": "128", "example": "NaTbS2"}
{"bond": "Na–S", "neighbours": "7", "average length, median (Å)": "2.99", "average length, middle 80% (Å)": "2.86–3.10", "crystals": "6", "example": "Na2S5"}
{"bond": "Na–S", "neighbours": "8", "average length, median (Å)": "3.05", "average length, middle 80% (Å)": "2.92–3.07", "crystals": "7", "example": "NaPdPS4"}